## Mixtures of solids and their lowest-energy products at 0 K (computed, from a machine-learned potential)

RuS2 + As2S3: no products of lower energy found
HoCl3 + HgCl2: no products of lower energy found
CrBr3 + TaBr5: no products of lower energy found

---

RuS2 + Bi2S3: no products of lower energy found
SrI2 + DyI3: no products of lower energy found
CuF2 + Xe: no products of lower energy found
PBr5 + KBr: no products of lower energy found
Pm2Se3 + MoSe2: no products of lower energy found
6 HI + 2 Ga -> 3 H2 + 2 GaI3   -451 ± 70 kJ/mol
2 HF + 2 Na -> H2 + 2 NaF   -521 ± 30 kJ/mol
RuSe2 + Al2Se3: no products of lower energy found

---

RuS2 + Pt: no products of lower energy found
2 LiF + TiF4 ⟶ Li2TiF6   −16 ± 1.5 kcal/mol
Ho2Te3 + MgTe: no products of lower energy found
WF6 + XeF4: no products of lower energy found
NdBr3 + SbBr3: no products of lower energy found
ThO2 + Hg: no products of lower energy found
TaF5 + TiF4: no products of lower energy found
6 Rh2Se3 + 6 GeSe ⟶ Rh3Se8 + 5 RhSe2 + 2 Rh2Ge3Se3   −83 ± 30 kcal/mol
P3N5 + 5 Zr ⟶ 3 P + 5 ZrN   −377 ± 30 kcal/mol
AgF + AuF3 ⟶ AgAuF4   −21 ± 1 kcal/mol

---

RuS2 + 4 K → Ru + 2 K2S   -5.42 ± 0.2 eV
KBr + Cu: no products of lower energy found
Cr2Te3 + 2 Tm → 2 Cr + Tm2Te3   -6.34 ± 0.3 eV
3 ZrSe2 + 4 Tm → 4 TmSe + Zr2Se + ZrSe   -8.96 ± 0.5 eV
16 Cr2S3 + 24 Pu → 23 Cr + 3 Cr3S4 + 12 Pu2S3   -75.78 ± 3 eV
SrSe + Ce2Se3 → SrCe2Se4   -0.11 ± 0.2 eV
CrI3 + LaI3: no products of lower energy found
Ga2Se3 + Pm2Se3: no products of lower energy found
2 Ca3N2 + Ac → AcN + 3 Ca2N   -0.90 ± 0.9 eV
TiCl4 + CaCl2: no products of lower energy found

---

RuS2 + Ga2S3: no products of lower energy found

Na2O + Tc2O7 → O2 + 2 NaTcO3
Formation energies (kJ/mol): Na2O -414; Tc2O7 -1059; O2 0; NaTcO3 -808.
ΔE = 1×(0) + 2×(-808) − 1×(-414) − 1×(-1059) = -143 ± 20 kJ/mol

6 B2S3 + 10 U → UB12 + 9 US2
Formation energies (kJ/mol): B2S3 -276.8; U 0.0; UB12 -355.8; US2 -530.0.
ΔE = 1×(-355.8) + 9×(-530.0) − 6×(-276.8) − 10×(0.0) ≈ -3465 ± 300 kJ/mol

La2O3 + WO3 → La2WO6
Formation energies (kJ/mol): La2O3 -1791.9; WO3 -850.9; La2WO6 -2825.5.
ΔE = 1×(-2825.5) − 1×(-1791.9) − 1×(-850.9) ≈ -183 ± 14 kJ/mol

Sr3N2 + 3 Be → 3 Sr + Be3N2
Formation energies (kJ/mol): Sr3N2 -286; Be 0; Sr 0; Be3N2 -601.
ΔE = 3×(0) + 1×(-601) − 1×(-286) − 3×(0) = -315 ± 60 kJ/mol

EuCl2 + Be: no products of lower energy found

---

RuS2 + GeS2: no products of lower energy found
NdF3 + CdF2: no products of lower energy found
HoBr3 + BaBr2: no products of lower energy found
HCl + TbCl3: no products of lower energy found
BaF2 + Pb: no products of lower energy found
KI + Al: no products of lower energy found
HoI3 + Lu: no products of lower energy found
BBr3 + Hg2Br2: no products of lower energy found
HfO2 + CeO2: no products of lower energy found
ZrS2 + Pb: no products of lower energy found